## Relaxed crystal structures (computed, machine-learned potential, ±1.2 kcal/mol per atom)

### Na2PtH6C4N4O3
Space group P-1 (No. 2), 80 atoms in the conventional cell
Cell: a = 7.151 Å, b = 8.985 Å, c = 15.391 Å, α = 89.40 °, β = 87.41 °, γ = 83.80 °
Na ×2 at 0.4586 0.7554 0.7560; neighbours 2 O at 2.38 Å, 4 N at 2.45–2.55 Å
Na ×2 at 0.7670 0.4318 0.8065; neighbours 4 O at 2.40–2.49 Å, 2 N at 2.43–2.48 Å
Na ×2 at 0.6856 0.0750 0.6886; neighbours 4 O at 2.42–2.49 Å, 2 N at 2.43–2.48 Å
Na ×1 at 0.0000 0.5000 0.0000; neighbours 2 O at 2.39 Å, 4 N at 2.43–2.57 Å
Na ×1 at 0.0000 0.0000 0.5000; neighbours 2 O at 2.42 Å, 4 N at 2.48 Å
H ×2 at 0.5469 0.6348 0.9313; neighbours 1 O at 0.96 Å
H ×2 at 0.4200 0.5242 0.8982; neighbours 1 O at 0.97 Å
H ×2 at 0.0742 0.6014 0.8166; neighbours 1 O at 0.97 Å
H ×2 at 0.9071 0.7086 0.8505; neighbours 1 O at 0.96 Å
H ×2 at 0.5726 0.6378 0.2690; neighbours 1 O at 0.97 Å
H ×2 at 0.5569 0.7267 0.1848; neighbours 1 O at 0.97 Å
H ×2 at 0.9814 0.7747 0.3166; neighbours 1 O at 0.97 Å
H ×2 at 0.9870 0.8537 0.2291; neighbours 1 O at 0.97 Å
H ×2 at 0.5087 0.8646 0.5775; neighbours 1 O at 0.96 Å
H ×2 at 0.3648 0.9851 0.6160; neighbours 1 O at 0.97 Å
H ×2 at 0.9006 0.7943 0.6497; neighbours 1 O at 0.97 Å
H ×2 at 0.0347 0.8955 0.6878; neighbours 1 O at 0.97 Å
Pt ×2 at 0.2456 0.0112 0.9877; neighbours 4 C at 1.98 Å
Pt ×2 at 0.2461 0.4889 0.5168; neighbours 4 C at 1.98 Å
C ×2 at 0.2767 0.2211 0.9539; neighbours 1 N at 1.17 Å, 1 Pt at 1.98 Å
C ×2 at 0.2158 0.8037 0.0255; neighbours 1 N at 1.16 Å, 1 Pt at 1.98 Å
C ×2 at 0.1960 0.9624 0.8660; neighbours 1 N at 1.17 Å, 1 Pt at 1.98 Å
C ×2 at 0.2958 0.0580 0.1091; neighbours 1 N at 1.16 Å, 1 Pt at 1.98 Å
C ×2 at 0.2387 0.5444 0.6412; neighbours 1 N at 1.17 Å, 1 Pt at 1.98 Å
C ×2 at 0.2610 0.4315 0.3928; neighbours 1 N at 1.17 Å, 1 Pt at 1.98 Å
C ×2 at 0.2236 0.2792 0.5527; neighbours 1 N at 1.17 Å, 1 Pt at 1.98 Å
C ×2 at 0.2671 0.6986 0.4804; neighbours 1 N at 1.16 Å, 1 Pt at 1.98 Å
N ×2 at 0.2970 0.3451 0.9362; neighbours 1 C at 1.17 Å, 1 Na at 2.57 Å
N ×2 at 0.1964 0.6835 0.0507; neighbours 1 C at 1.16 Å, 2 Na at 2.43 Å
N ×2 at 0.1665 0.9346 0.7943; neighbours 1 C at 1.17 Å, 1 Na at 2.55 Å
N ×2 at 0.3260 0.0866 0.1804; neighbours 1 C at 1.16 Å, 2 Na at 2.45–2.48 Å
N ×2 at 0.2402 0.5716 0.7150; neighbours 1 C at 1.17 Å, 1 Na at 2.50 Å
N ×2 at 0.2743 0.3967 0.3199; neighbours 1 C at 1.17 Å, 2 Na at 2.48 Å
N ×2 at 0.2072 0.1568 0.5751; neighbours 1 C at 1.17 Å, 1 Na at 2.48 Å
N ×2 at 0.2778 0.8211 0.4570; neighbours 1 C at 1.16 Å, 2 Na at 2.43–2.49 Å
O ×2 at 0.5080 0.5936 0.8783; neighbours 2 H at 0.96 Å, 2 Na at 2.38–2.46 Å
O ×2 at 0.9677 0.6085 0.8584; neighbours 2 H at 0.96 Å, 2 Na at 2.39–2.42 Å
O ×2 at 0.4895 0.7117 0.2395; neighbours 2 H at 0.97 Å, 2 Na at 2.42–2.49 Å
O ×2 at 0.0595 0.7805 0.2640; neighbours 2 H at 0.97 Å, 2 Na at 2.40–2.49 Å
O ×2 at 0.4701 0.9138 0.6317; neighbours 2 H at 0.96 Å, 2 Na at 2.38–2.42 Å
O ×2 at 0.9462 0.8911 0.6421; neighbours 2 H at 0.97 Å, 2 Na at 2.42–2.44 Å
Volume 245.5 Å³ per formula unit, formation energy -280 kcal/mol

### K4CaUSi4O14
Space group P-4n2 (No. 118), 48 atoms in the conventional cell
Cell: a = 9.362 Å, c = 8.295 Å
K ×4 at 0.8445 0.6555 0.2500; neighbours 13 O at 2.86–3.55 Å
K ×4 at 0.7105 0.2105 0.2500; neighbours 12 O at 2.71–3.52 Å
Ca ×2 at 0.0000 0.0000 0.0000; neighbours 6 O at 2.31 Å
U ×2 at 0.0000 0.0000 0.5000; neighbours 6 O at 1.84–2.21 Å
Si ×8 at 0.3809 0.1167 0.4472; neighbours 4 O at 1.57–1.65 Å
O ×4 at 0.0000 0.0000 0.2784; neighbours 1 U at 1.84 Å, 1 Ca at 2.31 Å, 4 K at 3.36–3.55 Å
O ×8 at 0.4124 0.2696 0.5178; neighbours 1 Si at 1.57 Å, 1 Ca at 2.31 Å, 3 K at 2.71–3.35 Å
O ×8 at 0.2300 0.0512 0.5069; neighbours 1 Si at 1.62 Å, 1 U at 2.21 Å, 4 K at 2.99–3.54 Å
O ×4 at 0.5000 0.0000 0.5100; neighbours 2 Si at 1.65 Å, 4 K at 2.86–3.52 Å
O ×4 at 0.3863 0.1137 0.2500; neighbours 2 Si at 1.64 Å, 3 K at 3.06–3.17 Å
Volume 363.5 Å³ per formula unit, formation energy -1688 kcal/mol

### Na2MgFe4O7
Space group P1 (No. 1), 14 atoms in the conventional cell
Cell: a = 5.435 Å, b = 5.884 Å, c = 6.026 Å, α = 95.81 °, β = 91.85 °, γ = 116.59 °
Na ×1 at 0.3315 0.8601 0.0668; neighbours 6 O at 2.21–2.72 Å
Na ×1 at 0.8165 0.3373 0.0828; neighbours 6 O at 2.22–2.74 Å
Mg ×1 at 0.2899 0.3355 0.8743; neighbours 5 O at 1.96–2.16 Å
Fe ×1 at 0.9854 0.8036 0.6922; neighbours 5 O at 1.98–2.20 Å
Fe ×1 at 0.8196 0.8430 0.2224; neighbours 4 O at 1.87–1.91 Å
Fe ×1 at 0.3083 0.5857 0.4586; neighbours 4 O at 1.95–2.20 Å
Fe ×1 at 0.6784 0.2599 0.5964; neighbours 4 O at 1.82–1.94 Å
O ×1 at 0.5795 0.5380 0.6420; neighbours 3 Fe at 1.94–2.04 Å, 1 Mg at 2.16 Å
O ×1 at 0.4660 0.5500 0.1601; neighbours 2 Fe at 1.91–2.05 Å, 1 Mg at 1.96 Å, 2 Na at 2.36–2.74 Å
O ×1 at 0.9677 0.0027 0.9720; neighbours 2 Fe at 1.87–1.98 Å, 1 Mg at 2.12 Å, 2 Na at 2.49–2.54 Å
O ×1 at 0.0468 0.4660 0.7370; neighbours 3 Fe at 1.93–2.20 Å, 1 Mg at 2.00 Å, 2 Na at 2.47–2.72 Å
O ×1 at 0.0475 0.7165 0.3546; neighbours 3 Fe at 1.90–2.12 Å, 2 Na at 2.32–2.42 Å
O ×1 at 0.6955 0.0741 0.3424; neighbours 2 Fe at 1.82–1.87 Å, 2 Na at 2.22–2.32 Å
O ×1 at 0.4048 0.0649 0.7685; neighbours 2 Fe at 1.85–2.10 Å, 1 Mg at 2.01 Å, 2 Na at 2.21–2.66 Å
Volume 170.8 Å³ per formula unit, formation energy -554 kcal/mol

### Mg2YV3S8
Space group R-3m (No. 166), 42 atoms in the conventional cell
Cell: a = 7.314 Å, c = 18.318 Å
Y ×3 at 0.6667 0.3333 0.8333; neighbours 6 S at 2.67 Å
Mg ×6 at 0.0000 0.0000 0.8729; neighbours 4 S at 2.42–2.45 Å
V ×9 at 0.8333 0.6667 0.6667; neighbours 6 S at 2.45–2.50 Å
S ×6 at 0.0000 0.0000 0.7393; neighbours 1 Mg at 2.45 Å, 3 V at 2.50 Å
S ×18 at 0.5071 0.0141 0.7383; neighbours 1 Mg at 2.42 Å, 2 V at 2.45 Å, 1 Y at 2.67 Å
Volume 282.8 Å³ per formula unit, formation energy -464 kcal/mol
Same arrangement of atoms: Mg2Al3WS8, Mg2Co3TiS8, Co2Cr3InS8, Li2Fe3NbO8

### CH2O3
Space group Cmcm (No. 63), 24 atoms in the conventional cell
Cell: a = 5.784 Å, b = 6.230 Å, c = 6.607 Å
H ×8 at 0.5000 0.3178 0.4651; neighbours 1 O at 0.99 Å
C ×4 at 0.5000 0.3421 0.7500; neighbours 3 O at 1.24–1.30 Å
O ×4 at 0.5000 0.5409 0.7500; neighbours 1 C at 1.24 Å
O ×8 at 0.5000 0.2251 0.5868; neighbours 1 H at 0.99 Å, 1 C at 1.30 Å
Volume 59.5 Å³ per formula unit, formation energy -176 kcal/mol

### KDySe2O8
Space group Pna2_1 (No. 33), 96 atoms in the conventional cell
Cell: a = 27.147 Å, b = 5.606 Å, c = 8.895 Å
K ×4 at 0.3321 0.2842 0.7875; neighbours 10 O at 2.59–3.47 Å
K ×4 at 0.9190 0.7445 0.4444; neighbours 11 O at 2.65–3.44 Å
Dy ×4 at 0.0541 0.2743 0.4132; neighbours 8 O at 2.29–2.56 Å
Dy ×4 at 0.3024 0.3316 0.3268; neighbours 8 O at 2.26–2.63 Å
Se ×4 at 0.3175 0.8189 0.0572; neighbours 4 O at 1.63 Å
Se ×4 at 0.7061 0.2046 0.0277; neighbours 4 O at 1.62–1.65 Å
Se ×4 at 0.4550 0.2371 0.7111; neighbours 4 O at 1.62–1.65 Å
Se ×4 at 0.5673 0.7358 0.6865; neighbours 4 O at 1.63 Å
O ×4 at 0.3561 0.8002 0.9167; neighbours 1 Se at 1.63 Å, 1 Dy at 2.44 Å, 2 K at 3.02–3.18 Å
O ×4 at 0.5725 0.0114 0.6275; neighbours 1 Se at 1.64 Å, 1 Dy at 2.31 Å, 1 K at 3.12 Å
O ×4 at 0.7379 0.2518 0.5014; neighbours 1 Se at 1.63 Å, 1 Dy at 2.39 Å
O ×4 at 0.8939 0.1971 0.3247; neighbours 1 Se at 1.63 Å, 1 Dy at 2.49 Å, 2 K at 2.83–3.32 Å
O ×4 at 0.0791 0.9471 0.5489; neighbours 1 Se at 1.63 Å, 1 Dy at 2.30 Å, 1 K at 3.47 Å
O ×4 at 0.9889 0.1866 0.2437; neighbours 1 Se at 1.63 Å, 1 Dy at 2.38 Å
O ×4 at 0.9892 0.3304 0.8567; neighbours 1 Se at 1.64 Å, 1 Dy at 2.56 Å, 1 K at 2.65 Å
O ×4 at 0.5773 0.5194 0.2355; neighbours 1 Se at 1.64 Å, 1 Dy at 2.37 Å, 2 K at 2.73–3.01 Å
O ×4 at 0.6720 0.9739 0.9842; neighbours 1 Se at 1.64 Å, 1 Dy at 2.32 Å, 2 K at 2.92–3.06 Å
O ×4 at 0.8303 0.9397 0.5347; neighbours 1 Se at 1.65 Å, 1 Dy at 2.37 Å, 2 K at 2.73–2.76 Å
O ×4 at 0.2300 0.3402 0.1927; neighbours 1 Se at 1.62 Å, 1 Dy at 2.30 Å, 1 K at 3.12 Å
O ×4 at 0.0834 0.5098 0.2075; neighbours 1 Se at 1.65 Å, 1 Dy at 2.39 Å, 2 K at 2.74–2.85 Å
O ×4 at 0.1659 0.1353 0.6898; neighbours 1 Se at 1.63 Å, 1 Dy at 2.26 Å, 1 K at 3.30 Å
O ×4 at 0.7562 0.7694 0.3914; neighbours 1 Se at 1.63 Å, 1 K at 2.59 Å, 1 Dy at 2.63 Å
O ×4 at 0.3182 0.0914 0.1223; neighbours 1 Se at 1.63 Å, 1 Dy at 2.30 Å, 1 K at 3.19 Å
O ×4 at 0.0170 0.7569 0.0506; neighbours 1 Se at 1.62 Å, 1 Dy at 2.29 Å, 2 K at 3.42 Å
Volume 169.2 Å³ per formula unit, formation energy -505 kcal/mol